# Relaxed crystal structure (calculated, ±0.03 eV/atom)

### ZrNO6
Space group P-1 (No. 2), 16 atoms in the conventional cell
Cell: a = 6.041 Å, b = 6.056 Å, c = 8.296 Å, α = 75.77 °, β = 69.15 °, γ = 70.49 °
Zr ×2 at 0.1479 0.1504 0.5080; neighbours 6 O at 1.90–2.15 Å
N ×2 at 0.1619 0.2230 0.8111; neighbours 1 O at 1.13 Å
O ×2 at 0.9149 0.9542 0.6658; neighbours 2 Zr at 1.90–2.04 Å
O ×2 at 0.1162 0.5226 0.4297; neighbours 1 O at 1.53 Å, 2 Zr at 2.13–2.15 Å
O ×2 at 0.5387 0.1008 0.4307; neighbours 1 O at 1.53 Å, 2 Zr at 2.13–2.15 Å
O ×2 at 0.3911 0.4517 0.7429; neighbours 1 O at 1.22 Å
O ×2 at 0.1234 0.2062 0.9567; neighbours 1 N at 1.13 Å
O ×2 at 0.6216 0.5387 0.1081; neighbours 1 O at 1.22 Å
Volume 132.3 Å³ per formula unit, formation energy -1.067 eV/atom

# Relaxed crystal structures (±1.2 kcal/mol per atom)

ZnReN2
Space group Pc (No. 7), 16 atoms in the conventional cell
Cell: a = 5.472 Å, b = 5.393 Å, c = 8.492 Å, β = 129.72 °
Zn ×2 at 0.8733 0.3677 0.8710; neighbours 4 N at 1.99–2.08 Å
Zn ×2 at 0.6119 0.1717 0.1072; neighbours 4 N at 2.04–2.27 Å
Re ×2 at 0.3978 0.2520 0.3686; neighbours 4 N at 1.92–2.12 Å, 1 Re at 2.57 Å
Re ×2 at 0.1751 0.1602 0.6742; neighbours 4 N at 1.88–2.08 Å, 1 Re at 2.57 Å
N ×2 at 0.7663 0.2773 0.3889; neighbours 2 Re at 1.92–2.08 Å, 2 Zn at 2.04 Å
N ×2 at 0.4531 0.2121 0.6165; neighbours 2 Re at 1.89–1.94 Å, 2 Zn at 2.08–2.27 Å
N ×2 at 0.2350 0.3885 0.8631; neighbours 2 Re at 1.88–2.12 Å, 2 Zn at 2.03–2.11 Å
N ×2 at 0.9875 0.1772 0.1107; neighbours 2 Re at 1.93–1.99 Å, 2 Zn at 1.99–2.04 Å
Volume 48.2 Å³ per formula unit, formation energy 24 kcal/mol

---

Zn2SiO4
Space group Pbca (No. 61), 28 atoms in the conventional cell
Cell: a = 4.904 Å, b = 5.001 Å, c = 10.266 Å
Zn ×8 at 0.0005 0.5548 0.6617; neighbours 5 O at 1.97–2.24 Å
Si ×4 at 0.0000 0.5000 0.0000; neighbours 6 O at 1.74–1.87 Å
O ×8 at 0.1975 0.7926 0.9538; neighbours 2 Si at 1.82–1.87 Å, 2 Zn at 2.02–2.24 Å
O ×8 at 0.8908 0.4561 0.8399; neighbours 1 Si at 1.74 Å, 3 Zn at 1.97–2.08 Å
Volume 62.9 Å³ per formula unit, formation energy -367 kcal/mol

---

ErIrSi
Space group Pnma (No. 62), 12 atoms in the conventional cell
Cell: a = 6.741 Å, b = 4.155 Å, c = 7.388 Å
Er ×4 at 0.5052 0.2500 0.3139; neighbours 6 Si at 2.88–3.45 Å, 6 Ir at 2.98–3.21 Å, 6 Er at 3.45–4.15 Å
Si ×4 at 0.7036 0.7500 0.1125; neighbours 4 Ir at 2.45–2.56 Å, 6 Er at 2.88–3.45 Å
Ir ×4 at 0.8435 0.7500 0.4351; neighbours 4 Si at 2.45–2.56 Å, 6 Er at 2.98–3.21 Å, 2 Ir at 3.11 Å
Volume 51.7 Å³ per formula unit, formation energy -77 kcal/mol

---

CaMgP2Se6
Space group R3 (No. 146), 30 atoms in the conventional cell
Cell: a = 6.558 Å, c = 20.202 Å
Ca ×3 at 0.3333 0.6667 0.4965; neighbours 6 Se at 2.95 Å
Mg ×3 at 0.6667 0.3333 0.5033; neighbours 6 Se at 2.73 Å
P ×3 at 0.0000 0.0000 0.5547; neighbours 3 Se at 2.19 Å, 1 P at 2.22 Å
P ×3 at 0.0000 0.0000 0.4447; neighbours 3 Se at 2.19 Å, 1 P at 2.22 Å
Se ×9 at 0.3276 0.0181 0.5868; neighbours 1 P at 2.19 Å, 1 Mg at 2.73 Å, 1 Ca at 2.95 Å
Se ×9 at 0.7007 0.0379 0.4135; neighbours 1 P at 2.19 Å, 1 Mg at 2.74 Å, 1 Ca at 2.95 Å
Volume 250.8 Å³ per formula unit, formation energy -202 kcal/mol
Same arrangement of atoms: CuAlP2Se6